MPt2Cd in Fm-3m (No. 225): M = Gd, Dy, Ho, Er and Tm (computed, ±1.2 kcal/mol per atom)

compound,a (Å),M–Pt distance (Å),formation energy from the elements (kcal/mol)
GdPt2Cd,6.725,2.91,-71
DyPt2Cd,6.678,2.89,-76
HoPt2Cd,6.661,2.88,-77
ErPt2Cd,6.646,2.88,-78
TmPt2Cd,6.631,2.87,-78

Relaxed crystal structures

CePtCd
Space group P-62m (No. 189), 9 atoms in the conventional cell
Cell: a = 7.591 Å, c = 4.036 Å
Ce ×3 at 0.4077 0.4077 0.5000; neighbours 5 Pt at 3.06–3.09 Å, 6 Cd at 3.29–3.37 Å, 6 Ce at 3.98–4.04 Å
Cd ×3 at 0.7502 0.7502 0.0000; neighbours 4 Pt at 2.77–2.90 Å, 2 Cd at 3.29 Å, 6 Ce at 3.29–3.37 Å
Pt ×2 at 0.6667 0.3333 0.0000; neighbours 3 Cd at 2.90 Å, 6 Ce at 3.06 Å
Pt ×1 at 0.0000 0.0000 0.5000; neighbours 6 Cd at 2.77 Å, 3 Ce at 3.09 Å
Volume 67.1 Å³ per formula unit, formation energy -59 kcal/mol
Same arrangement of atoms: MgTbAg, NdPtSn, HfFeGe, TbPtSn

Ti2NbMo
Space group P4/mmm (No. 123), 4 atoms in the conventional cell
Cell: a = 4.537 Å, c = 3.211 Å
Ti ×2 at 0.0000 0.5000 0.0000; neighbours 4 Mo at 2.78 Å, 4 Nb at 2.78 Å, 6 Ti at 3.21 Å
Nb ×1 at 0.0000 0.0000 0.5000; neighbours 8 Ti at 2.78 Å, 4 Mo at 3.21 Å, 2 Nb at 3.21 Å
Mo ×1 at 0.5000 0.5000 0.5000; neighbours 8 Ti at 2.78 Å, 4 Nb at 3.21 Å, 2 Mo at 3.21 Å
Volume 66.1 Å³ per formula unit, formation energy 8 kcal/mol
Same arrangement of atoms: HfNbRu2, ScZrCo2, Ta2NbW, Hf2VRh

YZr3F15
Space group C2/c (No. 15), 76 atoms in the conventional cell
Cell: a = 10.344 Å, b = 12.329 Å, c = 8.047 Å, β = 105.92 °
Y ×4 at 0.0000 0.1780 0.7500; neighbours 8 F at 2.22–2.29 Å
Zr ×4 at 0.0000 0.7531 0.7500; neighbours 6 F at 1.98–2.03 Å
Zr ×8 at 0.2124 0.5339 0.3256; neighbours 8 F at 2.02–2.27 Å
F ×8 at 0.8349 0.4837 0.9463; neighbours 2 Zr at 2.12 Å
F ×8 at 0.3743 0.5629 0.8526; neighbours 1 Zr at 2.02 Å, 1 Y at 2.23 Å
F ×8 at 0.1531 0.6906 0.3180; neighbours 1 Zr at 2.02 Å, 1 Y at 2.23 Å
F ×8 at 0.0275 0.7451 0.0032; neighbours 1 Zr at 1.98 Å, 1 Y at 2.29 Å
F ×8 at 0.6418 0.3683 0.7794; neighbours 2 Zr at 2.01–2.27 Å
F ×8 at 0.1418 0.6359 0.7776; neighbours 2 Zr at 2.03–2.22 Å
F ×4 at 0.0000 0.4684 0.7500; neighbours 2 Zr at 2.11 Å
F ×8 at 0.3505 0.3974 0.0291; neighbours 1 Zr at 2.04 Å, 1 Y at 2.22 Å
Volume 246.7 Å³ per formula unit, formation energy -1790 kcal/mol

Li5Mn6B6O18
Space group Cc (No. 9), 140 atoms in the conventional cell
Cell: a = 15.483 Å, b = 8.985 Å, c = 11.489 Å, β = 117.85 °
Li ×4 at 0.6346 0.2681 0.3304; neighbours 4 O at 1.81–2.02 Å
Li ×4 at 0.6617 0.2515 0.0837; neighbours 4 O at 1.88–2.11 Å
Li ×4 at 0.4719 0.7563 0.3222; neighbours 4 O at 1.88–2.01 Å
Li ×4 at 0.5000 0.7464 0.0863; neighbours 4 O at 1.92–2.03 Å
Li ×4 at 0.8116 0.7744 0.3438; neighbours 4 O at 1.86–2.16 Å
Mn ×4 at 0.8370 0.0565 0.1201; neighbours 5 O at 1.90–2.09 Å
Mn ×4 at 0.4761 0.0814 0.3622; neighbours 5 O at 2.06–2.25 Å
Mn ×4 at 0.5003 0.0992 0.1120; neighbours 5 O at 2.03–2.31 Å
Mn ×4 at 0.8192 0.8904 0.8763; neighbours 5 O at 2.01–2.29 Å
Mn ×4 at 0.6579 0.5953 0.3654; neighbours 5 O at 2.09–2.15 Å
Mn ×4 at 0.6923 0.4045 0.6149; neighbours 5 O at 2.01–2.29 Å
B ×4 at 0.9838 0.9175 0.3677; neighbours 3 O at 1.35–1.42 Å
B ×4 at 0.0209 0.9364 0.1242; neighbours 3 O at 1.36–1.39 Å
B ×4 at 0.1756 0.5690 0.6291; neighbours 3 O at 1.35–1.42 Å
B ×4 at 0.3448 0.9012 0.1203; neighbours 3 O at 1.37 Å
B ×4 at 0.6494 0.9328 0.3801; neighbours 3 O at 1.36–1.42 Å
B ×4 at 0.8170 0.5776 0.8698; neighbours 3 O at 1.35–1.40 Å
O ×4 at 0.9247 0.0452 0.3104; neighbours 1 B at 1.42 Å, 2 Mn at 1.96–2.18 Å, 1 Li at 2.01 Å
O ×4 at 0.9202 0.9393 0.0766; neighbours 1 B at 1.39 Å, 2 Mn at 1.90–2.14 Å
O ×4 at 0.5812 0.4222 0.4001; neighbours 1 B at 1.37 Å, 1 Li at 1.97 Å, 2 Mn at 2.10–2.26 Å
O ×4 at 0.5650 0.3027 0.1339; neighbours 1 B at 1.36 Å, 2 Li at 1.90–2.02 Å, 1 Mn at 2.04 Å
O ×4 at 0.3938 0.0347 0.1572; neighbours 1 B at 1.38 Å, 2 Mn at 2.03–2.13 Å
O ×4 at 0.0761 0.5725 0.5803; neighbours 1 B at 1.37 Å, 1 Li at 2.03 Å, 2 Mn at 2.07–2.25 Å
O ×4 at 0.2323 0.6909 0.6573; neighbours 1 B at 1.35 Å, 1 Li at 1.93 Å, 1 Mn at 2.01 Å
O ×4 at 0.2525 0.5674 0.9294; neighbours 1 B at 1.42 Å, 2 Mn at 1.96–2.13 Å, 1 Li at 2.16 Å
O ×4 at 0.6009 0.0647 0.3344; neighbours 1 B at 1.37 Å, 1 Li at 1.91 Å, 2 Mn at 2.11–2.31 Å
O ×4 at 0.7254 0.9300 0.6556; neighbours 1 B at 1.42 Å, 1 Li at 1.88 Å, 2 Mn at 1.96–2.29 Å
O ×4 at 0.3935 0.7700 0.1311; neighbours 1 B at 1.37 Å, 2 Li at 1.95 Å, 1 Mn at 2.09 Å
O ×4 at 0.6044 0.8032 0.3824; neighbours 1 B at 1.36 Å, 2 Li at 1.88–2.11 Å, 1 Mn at 2.09 Å
O ×4 at 0.7598 0.6904 0.8712; neighbours 1 B at 1.35 Å, 1 Li at 1.81 Å, 1 Mn at 2.01 Å
O ×4 at 0.5729 0.4326 0.6579; neighbours 1 B at 1.38 Å, 1 Li at 1.92 Å, 2 Mn at 2.13 Å
O ×4 at 0.7449 0.5985 0.5764; neighbours 1 B at 1.39 Å, 1 Li at 1.89 Å, 2 Mn at 2.06–2.15 Å
O ×4 at 0.9137 0.6081 0.9002; neighbours 1 B at 1.40 Å, 1 Li at 1.96 Å, 2 Mn at 2.10–2.16 Å
O ×4 at 0.9435 0.7957 0.3926; neighbours 1 B at 1.35 Å, 2 Li at 1.86–2.01 Å, 1 Mn at 2.06 Å
O ×4 at 0.7823 0.4334 0.8382; neighbours 1 B at 1.38 Å, 1 Li at 1.92 Å, 2 Mn at 2.11–2.29 Å
Volume 353.3 Å³ per formula unit, formation energy -1980 kcal/mol

Hg3MnS4
Space group R3m (No. 160), 24 atoms in the conventional cell
Cell: a = 4.102 Å, c = 40.007 Å
Mn ×3 at 0.6667 0.3333 0.5823; neighbours 4 S at 2.43–2.46 Å
Hg ×3 at 0.3333 0.6667 0.6651; neighbours 4 S at 2.53 Å
Hg ×3 at 0.3333 0.6667 0.4168; neighbours 4 S at 2.52 Å
Hg ×3 at 0.0000 0.0000 0.5023; neighbours 4 S at 2.53 Å
S ×3 at 0.6667 0.3333 0.3949; neighbours 4 Hg at 2.52 Å
S ×3 at 0.3333 0.6667 0.4800; neighbours 4 Hg at 2.53 Å
S ×3 at 0.0000 0.0000 0.5656; neighbours 3 Mn at 2.46 Å, 1 Hg at 2.53 Å
S ×3 at 0.6667 0.3333 0.6430; neighbours 1 Mn at 2.43 Å, 3 Hg at 2.53 Å
Volume 194.4 Å³ per formula unit, formation energy -83 kcal/mol
Same arrangement of atoms: Zn3FeS4, Ga4Bi3As, Cd3EuS4, Cd4Te3Se

Li3ScF6
Space group P-3c1 (No. 165), 60 atoms in the conventional cell
Cell: a = 8.709 Å, c = 9.369 Å
Li ×12 at 0.3416 0.3595 0.4639; neighbours 5 F at 1.89–2.17 Å
Li ×6 at 0.6985 0.0000 0.7500; neighbours 6 F at 1.92–2.18 Å
Sc ×4 at 0.6667 0.3333 0.7622; neighbours 6 F at 2.02 Å
Sc ×2 at 0.0000 0.0000 0.5000; neighbours 6 F at 2.00 Å
F ×12 at 0.8811 0.7715 0.3912; neighbours 3 Li at 1.92–2.17 Å, 1 Sc at 2.00 Å
F ×12 at 0.7849 0.5548 0.6416; neighbours 2 Li at 1.89–1.94 Å, 1 Sc at 2.02 Å
F ×12 at 0.5703 0.1099 0.8810; neighbours 3 Li at 1.90–2.18 Å, 1 Sc at 2.02 Å
Volume 102.6 Å³ per formula unit, formation energy -838 kcal/mol

Li2MnF4
Space group Pbam (No. 55), 14 atoms in the conventional cell
Cell: a = 4.974 Å, b = 9.562 Å, c = 3.197 Å
Li ×4 at 0.4849 0.8169 0.5000; neighbours 4 F at 1.85–1.95 Å
Mn ×2 at 0.5000 0.5000 0.0000; neighbours 6 F at 2.05–2.14 Å
F ×4 at 0.1699 0.3710 0.0000; neighbours 2 Li at 1.85 Å, 1 Mn at 2.05 Å
F ×4 at 0.3479 0.6261 0.5000; neighbours 2 Li at 1.89–1.95 Å, 2 Mn at 2.14 Å
Volume 76.0 Å³ per formula unit, formation energy -497 kcal/mol

MgMn6O11F
Space group P1 (No. 1), 19 atoms in the conventional cell
Cell: a = 5.551 Å, b = 5.729 Å, c = 7.288 Å, α = 106.51 °, β = 99.15 °, γ = 112.93 °
Mg ×1 at 0.3340 0.4970 0.3344; neighbours 1 F at 1.93 Å, 5 O at 1.96–2.10 Å
Mn ×1 at 0.3239 0.5297 0.8492; neighbours 5 O at 1.89–2.22 Å
Mn ×1 at 0.3416 0.9890 0.3294; neighbours 5 O at 1.79–1.94 Å, 1 F at 2.00 Å, 1 Mn at 2.73 Å
Mn ×1 at 0.6621 0.0229 0.6711; neighbours 6 O at 1.82–1.99 Å, 2 Mn at 2.73–2.80 Å
Mn ×1 at 0.6868 0.4319 0.1154; neighbours 5 O at 1.88–2.01 Å
Mn ×1 at 0.9693 0.5603 0.5371; neighbours 5 O at 1.87–2.01 Å
Mn ×1 at 0.9908 0.9714 0.9747; neighbours 5 O at 1.78–1.99 Å, 1 F at 2.03 Å, 1 Mn at 2.80 Å
O ×1 at 0.3559 0.6665 0.6351; neighbours 3 Mn at 1.93–1.99 Å, 1 Mg at 2.09 Å
O ×1 at 0.0521 0.6442 0.3067; neighbours 3 Mn at 1.94 Å, 1 Mg at 2.06 Å
O ×1 at 0.4088 0.1369 0.6035; neighbours 2 Mn at 1.82–1.84 Å
O ×1 at 0.7501 0.1302 0.9465; neighbours 3 Mn at 1.84–2.01 Å
O ×1 at 0.9114 0.8654 0.7094; neighbours 3 Mn at 1.78–2.01 Å
O ×1 at 0.5914 0.8755 0.3860; neighbours 2 Mn at 1.79–1.92 Å, 1 Mg at 1.96 Å
O ×1 at 0.2443 0.8510 0.0439; neighbours 3 Mn at 1.85–2.22 Å
O ×1 at 0.2993 0.3338 0.0289; neighbours 3 Mn at 1.94–1.99 Å, 1 Mg at 2.10 Å
O ×1 at 0.6064 0.3428 0.3466; neighbours 3 Mn at 1.93–1.96 Å, 1 Mg at 2.03 Å
O ×1 at 0.9505 0.3516 0.6956; neighbours 3 Mn at 1.87 Å
O ×1 at 0.7027 0.6570 0.9683; neighbours 3 Mn at 1.87–1.89 Å
F ×1 at 0.0684 0.1272 0.2777; neighbours 1 Mg at 1.93 Å, 2 Mn at 2.00–2.03 Å
Volume 194.9 Å³ per formula unit, formation energy -901 kcal/mol

Relaxed crystal structures (±5 kJ/mol per atom)

CeNiPt
Space group P6_3/mmc (No. 194), 6 atoms in the conventional cell
Cell: a = 4.248 Å, c = 7.697 Å
Ce ×2 at 0.0000 0.0000 0.0000; neighbours 6 Pt at 3.12 Å, 6 Ni at 3.12 Å, 8 Ce at 3.85–4.25 Å
Ni ×2 at 0.6667 0.3333 0.2500; neighbours 3 Pt at 2.45 Å, 6 Ce at 3.12 Å
Pt ×2 at 0.3333 0.6667 0.2500; neighbours 3 Ni at 2.45 Å, 6 Ce at 3.12 Å
Volume 60.2 Å³ per formula unit, formation energy -215 kJ/mol
Same arrangement of atoms: CaZnGe, CeAuSb, EuCuSb, SrAuAs

---

Ce2NiPt
Space group Amm2 (No. 38), 8 atoms in the conventional cell
Cell: a = 4.354 Å, b = 3.850 Å, c = 10.800 Å
Ce ×2 at 0.5000 0.5000 0.3610; neighbours 4 Pt at 2.97 Å, 3 Ni at 2.99–3.09 Å, 10 Ce at 3.69–4.35 Å
Ce ×2 at 0.0000 0.0000 0.1364; neighbours 4 Ni at 2.96 Å, 3 Pt at 3.04 Å, 10 Ce at 3.69–4.35 Å
Ni ×2 at 0.5000 0.5000 0.0842; neighbours 2 Pt at 2.82 Å, 7 Ce at 2.96–3.09 Å
Pt ×2 at 0.0000 0.0000 0.4183; neighbours 2 Ni at 2.82 Å, 7 Ce at 2.97–3.04 Å
Volume 90.5 Å³ per formula unit, formation energy -291 kJ/mol

---

Ce2NiPtSi2
Space group Imm2 (No. 44), 12 atoms in the conventional cell
Cell: a = 4.076 Å, b = 4.167 Å, c = 14.264 Å
Ce ×2 at 0.5000 0.0000 0.2485; neighbours 6 Si at 3.11 Å, 2 Pt at 3.12 Å, 4 Ni at 3.15 Å, 8 Ce at 4.07–4.17 Å
Ce ×2 at 0.0000 0.0000 0.0019; neighbours 2 Ni at 3.11 Å, 6 Si at 3.15–3.22 Å, 4 Pt at 3.17 Å, 8 Ce at 4.07–4.17 Å
Si ×2 at 0.0000 0.5000 0.3267; neighbours 1 Ni at 2.32 Å, 2 Pt at 2.43 Å, 6 Ce at 3.12–3.22 Å
Si ×2 at 0.5000 0.5000 0.0865; neighbours 2 Ni at 2.32 Å, 1 Pt at 2.46 Å, 6 Ce at 3.11–3.15 Å
Ni ×2 at 0.0000 0.5000 0.1640; neighbours 3 Si at 2.32 Å, 6 Ce at 3.11–3.15 Å
Pt ×2 at 0.0000 0.0000 0.4143; neighbours 3 Si at 2.43–2.46 Å, 6 Ce at 3.12–3.17 Å
Volume 121.1 Å³ per formula unit, formation energy -568 kJ/mol